## Relaxed crystal structures (calculated, from a machine-learned potential, ±5 kJ/mol per atom)

Li9Co5Mn2O16
Space group C2/m (No. 12), 64 atoms in the conventional cell
Cell: a = 4.945 Å, b = 2.799 Å, c = 38.156 Å, β = 91.31 °
Li ×4; neighbours 6 O at 2.07–2.12 Å
Li ×4; neighbours 6 O at 2.06–2.11 Å
Li ×4; neighbours 6 O at 2.05–2.13 Å
Li ×4; neighbours 6 O at 2.01–2.26 Å
Li ×2; neighbours 6 O at 2.10 Å
Mn ×4; neighbours 6 O at 1.92–2.17 Å, 2 Mn at 2.80 Å
Co ×2; neighbours 6 O at 1.92 Å
Co ×4; neighbours 6 O at 1.91–1.93 Å
Co ×4; neighbours 6 O at 1.90–1.93 Å
O ×4; neighbours 3 Mn at 1.92–2.17 Å, 3 Li at 2.07–2.10 Å
O ×4; neighbours 3 Co at 1.92 Å, 3 Li at 2.07–2.12 Å
O ×4; neighbours 3 Mn at 1.92–2.17 Å, 3 Li at 2.08–2.11 Å
O ×4; neighbours 3 Co at 1.91 Å, 3 Li at 2.10–2.13 Å
O ×4; neighbours 3 Co at 1.90 Å, 3 Li at 2.16–2.26 Å
O ×4; neighbours 6 Li at 2.01–2.11 Å
O ×4; neighbours 3 Co at 1.92 Å, 3 Li at 2.05–2.08 Å
O ×4; neighbours 3 Co at 1.92 Å, 3 Li at 2.06–2.10 Å
Volume 263.9 Å³ per formula unit, formation energy -5497 kJ/mol

---

TmAlGa
Space group C2/m (No. 12), 12 atoms in the conventional cell
Cell: a = 10.432 Å, b = 4.261 Å, c = 6.876 Å, β = 129.67 °
Tm ×4; neighbours 6 Ga at 3.00–3.51 Å, 6 Al at 3.08–3.36 Å, 6 Tm at 3.48–4.26 Å
Al ×4; neighbours 3 Ga at 2.56–2.77 Å, 1 Al at 2.72 Å, 6 Tm at 3.08–3.36 Å
Ga ×4; neighbours 3 Al at 2.56–2.77 Å, 1 Ga at 2.66 Å, 6 Tm at 3.00–3.51 Å
Volume 58.8 Å³ per formula unit, formation energy -180 kJ/mol

---

Co2InN2
Space group C2/m (No. 12), 10 atoms in the conventional cell
Cell: a = 5.469 Å, b = 3.165 Å, c = 7.695 Å, β = 104.75 °
In ×2; neighbours 6 In at 3.16 Å
Co ×4; neighbours 4 N at 1.86–2.00 Å, 3 Co at 2.46 Å
N ×4; neighbours 4 Co at 1.86–2.00 Å
Volume 64.4 Å³ per formula unit, formation energy 164 kJ/mol

---

TmScO3
Space group Pnma (No. 62), 20 atoms in the conventional cell
Cell: a = 5.667 Å, b = 7.872 Å, c = 5.363 Å
Tm ×4; neighbours 8 O at 2.19–2.86 Å
Sc ×4; neighbours 6 O at 2.07–2.12 Å
O ×8; neighbours 2 Sc at 2.07–2.09 Å, 3 Tm at 2.22–2.86 Å
O ×4; neighbours 2 Sc at 2.12 Å, 2 Tm at 2.19–2.28 Å
Volume 59.8 Å³ per formula unit, formation energy -1904 kJ/mol

---

MnF2
Space group P4_2/mnm (No. 136), 6 atoms in the conventional cell
Cell: a = 4.855 Å, c = 3.295 Å
Mn ×2; neighbours 6 F at 2.09–2.12 Å
F ×4; neighbours 3 Mn at 2.09–2.12 Å
Volume 38.8 Å³ per formula unit, formation energy -865 kJ/mol
Same arrangement of atoms: YbCl2, CoF2, FeF2, VF2

---

Ga2ZrN2
Space group P-3m1 (No. 164), 5 atoms in the conventional cell
Cell: a = 3.200 Å, c = 8.413 Å
Zr ×1; neighbours 6 N at 2.21 Å
Ga ×2; neighbours 3 N at 2.39 Å
N ×2; neighbours 3 Zr at 2.21 Å, 3 Ga at 2.39 Å
Volume 74.6 Å³ per formula unit, formation energy -286 kJ/mol
Same arrangement of atoms: CdPb2N2, Dy2Br2O, La2Br2O

---

Tm2CoIr
Space group Fm-3m (No. 225), 16 atoms in the conventional cell
Cell: a = 6.655 Å
Tm ×8; neighbours 4 Co at 2.88 Å, 4 Ir at 2.88 Å, 18 Tm at 3.33–4.71 Å
Co ×4; neighbours 8 Tm at 2.88 Å, 6 Ir at 3.33 Å
Ir ×4; neighbours 8 Tm at 2.88 Å, 6 Co at 3.33 Å
Volume 73.7 Å³ per formula unit, formation energy -223 kJ/mol

---

Mg6TiSn
Space group Amm2 (No. 38), 16 atoms in the conventional cell
Cell: a = 4.949 Å, b = 6.343 Å, c = 10.864 Å
Mg ×4; neighbours 8 Mg at 3.04–3.21 Å, 2 Sn at 3.06–3.23 Å, 2 Ti at 3.08 Å
Mg ×2; neighbours 10 Mg at 3.06–3.16 Å, 2 Sn at 3.17 Å
Mg ×4; neighbours 8 Mg at 3.04–3.25 Å, 2 Ti at 3.13–3.16 Å, 2 Sn at 3.13 Å
Mg ×2; neighbours 10 Mg at 3.06–3.17 Å, 2 Ti at 3.17 Å
Ti ×2; neighbours 2 Sn at 2.99 Å, 10 Mg at 3.08–3.17 Å
Sn ×2; neighbours 2 Ti at 2.99 Å, 10 Mg at 3.06–3.23 Å
Volume 170.5 Å³ per formula unit, formation energy -2 kJ/mol